Relaxed crystal structure (calculated, ±3 kJ/mol per atom)

MoW3Te2Se4S2
Space group P3m1 (No. 156), 12 atoms in the conventional cell
Cell: a = 3.298 Å, c = 35.037 Å
Te ×1 at 0.3333 0.6667 0.7120; neighbours 3 W at 2.68 Å, 6 Te at 3.30 Å
Te ×1 at 0.3333 0.6667 0.6040; neighbours 3 W at 2.69 Å, 6 Te at 3.30 Å
Mo ×1 at 0.3333 0.6667 0.4639; neighbours 6 Se at 2.52 Å
W ×1 at 0.3333 0.6667 0.1011; neighbours 6 S at 2.44 Å
W ×1 at 0.6667 0.3333 0.2799; neighbours 6 Se at 2.53 Å
W ×1 at 0.6667 0.3333 0.6581; neighbours 6 Te at 2.68 Å, 6 W at 3.30 Å
Se ×1 at 0.3333 0.6667 0.3274; neighbours 3 W at 2.53 Å
Se ×1 at 0.6667 0.3333 0.4165; neighbours 3 Mo at 2.52 Å
Se ×1 at 0.6667 0.3333 0.5112; neighbours 3 Mo at 2.53 Å
Se ×1 at 0.3333 0.6667 0.2324; neighbours 3 W at 2.53 Å
S ×1 at 0.6667 0.3333 0.0577; neighbours 3 W at 2.44 Å
S ×1 at 0.6667 0.3333 0.1445; neighbours 3 W at 2.44 Å
Volume 330.0 Å³ per formula unit, formation energy -628 kJ/mol